Crystal structures (computed, ±0.9 kcal/mol per atom)

Ba3La2C5O15F2
Space group C2/m (No. 12), 108 atoms in the conventional cell
Cell: a = 21.338 Å, b = 5.066 Å, c = 13.190 Å, β = 94.87 °
Ba ×4 at 0.8137 0.5000 0.4047
Ba ×2 at 0.0000 0.0000 0.5000
Ba ×4 at 0.8076 0.0000 0.8993
Ba ×2 at 0.0000 0.5000 0.0000
La ×4 at 0.8948 0.0000 0.2118
La ×4 at 0.9000 0.5000 0.6848
C ×4 at 0.9586 0.5000 0.2999
C ×4 at 0.9516 0.0000 0.8549
C ×4 at 0.7539 0.0000 0.2241
C ×4 at 0.8497 0.5000 0.0383
C ×4 at 0.8387 0.0000 0.5971
O ×8 at 0.7152 0.2820 0.7753
O ×4 at 0.7062 0.0000 0.0040
O ×4 at 0.5097 0.5000 0.8877
O ×4 at 0.6026 0.5000 0.3691
O ×8 at 0.5123 0.7805 0.6863
O ×4 at 0.5996 0.0000 0.7343
O ×8 at 0.9219 0.2196 0.8419
O ×8 at 0.8791 0.2810 0.0568
O ×8 at 0.6900 0.7205 0.4164
O ×4 at 0.6939 0.0000 0.2184
F ×4 at 0.9274 0.5000 0.5130
F ×4 at 0.8746 0.0000 0.3890
Volume 355.1 Å³ per formula unit, formation energy -1715 kcal/mol

U3S3O16
Space group I4/m (No. 87), 88 atoms in the conventional cell
Cell: a = 10.552 Å, c = 10.112 Å
U ×4 at 0.0000 0.0000 0.7520
U ×8 at 0.4654 0.7470 0.5000
S ×4 at 0.0000 0.5000 0.2500
S ×8 at 0.6258 0.2821 0.0000
O ×16 at 0.3629 0.6006 0.3726
O ×16 at 0.4484 0.8969 0.3316
O ×16 at 0.5616 0.3298 0.8812
O ×8 at 0.2583 0.8235 0.5000
O ×8 at 0.6192 0.1439 0.0000
Volume 281.5 Å³ per formula unit, formation energy -1250 kcal/mol

Pb3GeO5
Space group P1 (No. 1), 9 atoms in the conventional cell
Cell: a = 5.220 Å, b = 5.306 Å, c = 5.436 Å, α = 86.64 °, β = 87.14 °, γ = 85.64 °
Ge ×1 at 0.9779 0.4645 0.9940
Pb ×1 at 0.4791 0.4773 0.4533
Pb ×1 at 0.0276 0.9887 0.5134
Pb ×1 at 0.5087 0.0004 0.9643
O ×1 at 0.1538 0.2940 0.7655
O ×1 at 0.9518 0.7910 0.9249
O ×1 at 0.1255 0.3791 0.2731
O ×1 at 0.6616 0.3687 0.0476
O ×1 at 0.6140 0.0861 0.5639
Volume 149.7 Å³ per formula unit, formation energy -299 kcal/mol